Relaxed crystal structure (computed, ±0.05 eV per atom)

### Li23Mn20As20
Space group P4mm (No. 99), 63 atoms in the conventional cell
Cell: a = 4.227 Å, c = 61.533 Å
Li ×2 at 0.5000 0.0000 0.0512; neighbours 4 As at 2.60–2.67 Å, 4 Li at 2.99 Å, 2 Mn at 3.03–3.05 Å
Li ×2 at 0.5000 0.0000 0.1505; neighbours 4 As at 2.63–2.65 Å, 4 Li at 2.99 Å, 2 Mn at 3.06–3.08 Å
Li ×2 at 0.5000 0.0000 0.2502; neighbours 4 As at 2.64 Å, 4 Li at 2.99 Å, 2 Mn at 3.07 Å
Li ×2 at 0.5000 0.0000 0.4499; neighbours 4 As at 2.63 Å, 4 Li at 2.99 Å, 2 Mn at 3.06 Å
Li ×2 at 0.5000 0.0000 0.6469; neighbours 4 As at 2.53–2.74 Å, 6 Li at 2.63–2.99 Å, 2 Mn at 2.92–3.35 Å
Li ×2 at 0.5000 0.0000 0.7501; neighbours 4 As at 2.63 Å, 4 Li at 2.99 Å, 2 Mn at 3.00 Å
Li ×2 at 0.5000 0.0000 0.8531; neighbours 4 As at 2.54–2.73 Å, 6 Li at 2.63–2.99 Å, 2 Mn at 2.90–3.34 Å
Li ×1 at 0.5000 0.5000 0.8277; neighbours 4 Li at 2.63 Å, 4 Mn at 2.76 Å, 5 As at 2.97–2.99 Å
Li ×2 at 0.0000 0.5000 0.3501; neighbours 4 As at 2.64 Å, 4 Li at 2.99 Å, 2 Mn at 3.07 Å
Li ×2 at 0.0000 0.5000 0.5492; neighbours 4 As at 2.61–2.67 Å, 4 Li at 2.99 Å, 2 Mn at 3.04–3.09 Å
Li ×1 at 0.0000 0.0000 0.6723; neighbours 4 Li at 2.63 Å, 4 Mn at 2.77 Å, 5 As at 2.95–2.99 Å
Li ×2 at 0.0000 0.5000 0.9472; neighbours 4 As at 2.54–2.73 Å, 6 Li at 2.63–2.99 Å, 2 Mn at 2.90–3.35 Å
Li ×1 at 0.0000 0.0000 0.9728; neighbours 4 Li at 2.63 Å, 4 Mn at 2.76 Å, 5 As at 2.98–2.99 Å
Mn ×2 at 0.5000 0.0000 0.0016; neighbours 4 As at 2.55–2.66 Å, 4 Li at 2.76–3.35 Å, 4 Mn at 2.99 Å
Mn ×2 at 0.5000 0.0000 0.1005; neighbours 4 As at 2.58 Å, 4 Mn at 2.99 Å, 2 Li at 3.03–3.08 Å
Mn ×2 at 0.5000 0.0000 0.2002; neighbours 4 As at 2.59 Å, 4 Mn at 2.99 Å, 2 Li at 3.06 Å
Mn ×2 at 0.5000 0.0000 0.3001; neighbours 4 As at 2.59 Å, 4 Mn at 2.99 Å, 2 Li at 3.07 Å
Mn ×2 at 0.5000 0.0000 0.4000; neighbours 4 As at 2.59 Å, 4 Mn at 2.99 Å, 2 Li at 3.06 Å
Mn ×2 at 0.5000 0.0000 0.4999; neighbours 4 As at 2.58 Å, 4 Mn at 2.99 Å, 2 Li at 3.04–3.08 Å
Mn ×2 at 0.5000 0.0000 0.5994; neighbours 4 As at 2.57–2.61 Å, 2 Li at 2.92–3.09 Å, 4 Mn at 2.99 Å
Mn ×2 at 0.5000 0.0000 0.7989; neighbours 4 As at 2.55–2.66 Å, 4 Li at 2.76–3.34 Å, 4 Mn at 2.99 Å
Mn ×2 at 0.5000 0.0000 0.9002; neighbours 4 As at 2.59 Å, 2 Li at 2.90 Å, 4 Mn at 2.99 Å
Mn ×2 at 0.0000 0.5000 0.7013; neighbours 4 As at 2.55–2.66 Å, 4 Li at 2.77–3.35 Å, 4 Mn at 2.99 Å
As ×1 at 0.5000 0.5000 0.0759; neighbours 4 Mn at 2.60 Å, 4 Li at 2.60 Å
As ×1 at 0.5000 0.5000 0.1759; neighbours 4 Mn at 2.59 Å, 4 Li at 2.63 Å
As ×1 at 0.5000 0.5000 0.2758; neighbours 4 Mn at 2.59 Å, 4 Li at 2.64 Å
As ×1 at 0.5000 0.5000 0.5757; neighbours 4 Mn at 2.57 Å, 4 Li at 2.67 Å
As ×1 at 0.5000 0.5000 0.7756; neighbours 4 Mn at 2.55 Å, 4 Li at 2.63 Å
As ×1 at 0.5000 0.5000 0.8759; neighbours 5 Li at 2.54–2.97 Å, 4 Mn at 2.59 Å
As ×1 at 0.0000 0.0000 0.0247; neighbours 4 Mn at 2.55 Å, 4 Li at 2.67 Å
As ×1 at 0.0000 0.0000 0.1246; neighbours 4 Mn at 2.58 Å, 4 Li at 2.65 Å
As ×1 at 0.0000 0.0000 0.2245; neighbours 4 Mn at 2.59 Å, 4 Li at 2.64 Å
As ×1 at 0.0000 0.0000 0.4244; neighbours 4 Mn at 2.59 Å, 4 Li at 2.63 Å
As ×1 at 0.0000 0.0000 0.3244; neighbours 4 Mn at 2.59 Å, 4 Li at 2.64 Å
As ×1 at 0.0000 0.0000 0.5244; neighbours 4 Mn at 2.60 Å, 4 Li at 2.61 Å
As ×1 at 0.0000 0.0000 0.6243; neighbours 5 Li at 2.53–2.95 Å, 4 Mn at 2.61 Å
As ×1 at 0.0000 0.0000 0.8250; neighbours 4 Mn at 2.66 Å, 8 Li at 2.73–2.99 Å
As ×1 at 0.0000 0.0000 0.9244; neighbours 5 Li at 2.54–2.98 Å, 4 Mn at 2.59 Å
As ×1 at 0.0000 0.0000 0.7245; neighbours 4 Mn at 2.55 Å, 4 Li at 2.64 Å
As ×1 at 0.5000 0.5000 0.3758; neighbours 4 Mn at 2.59 Å, 4 Li at 2.64 Å
As ×1 at 0.5000 0.5000 0.4757; neighbours 4 Mn at 2.58 Å, 4 Li at 2.65 Å
As ×1 at 0.5000 0.5000 0.6752; neighbours 4 Mn at 2.66 Å, 8 Li at 2.74–2.99 Å
As ×1 at 0.5000 0.5000 0.9754; neighbours 4 Mn at 2.66 Å, 8 Li at 2.73–2.99 Å
Volume 1099.7 Å³ per formula unit, formation energy -38.56 eV per formula unit


Relaxed crystal structures (±5 kJ/mol per atom)

SrGaH5
Space group Pnma (No. 62), 28 atoms in the conventional cell
Cell: a = 8.407 Å, b = 4.688 Å, c = 8.708 Å
Sr ×4 at 0.9922 0.2500 0.1837
Ga ×4 at 0.8365 0.2500 0.5823
H ×8 at 0.2757 0.5249 0.8304
H ×4 at 0.0258 0.2500 0.5950
H ×4 at 0.9785 0.2500 0.9101
H ×4 at 0.7831 0.2500 0.4071
Volume 85.8 Å³ per formula unit, formation energy -183 kJ/mol

---

CaAl2Si2O12
Space group P2_1 (No. 4), 68 atoms in the conventional cell
Cell: a = 9.200 Å, b = 10.531 Å, c = 9.863 Å, β = 90.57 °
Ca ×2 at 0.7856 0.3520 0.5131
Ca ×2 at 0.3070 0.6203 0.0536
Al ×2 at 0.4290 0.3335 0.6177
Al ×2 at 0.6117 0.6225 0.8930
Al ×2 at 0.9455 0.6234 0.5706
Al ×2 at 0.0941 0.4093 0.9347
Si ×2 at 0.0868 0.3541 0.6137
Si ×2 at 0.9620 0.6769 0.8845
Si ×2 at 0.5919 0.5811 0.5801
Si ×2 at 0.4455 0.3663 0.9396
O ×2 at 0.4727 0.3233 0.7853
O ×2 at 0.5433 0.6215 0.7264
O ×2 at 0.2534 0.3473 0.5728
O ×2 at 0.7961 0.6315 0.9046
O ×2 at 0.0581 0.3633 0.7717
O ×2 at 0.9997 0.6826 0.7247
O ×2 at 0.2395 0.0858 0.4514
O ×2 at 0.7183 0.9097 0.0272
O ×2 at 0.5458 0.4386 0.5375
O ×2 at 0.5355 0.4931 0.9799
O ×2 at 0.4844 0.1825 0.5373
O ×2 at 0.5063 0.7431 0.9716
O ×2 at 0.9967 0.2320 0.5515
O ×2 at 0.9946 0.8126 0.9531
O ×2 at 0.0048 0.4699 0.5361
O ×2 at 0.0747 0.5758 0.9587
O ×2 at 0.2159 0.4673 0.2662
O ×2 at 0.7723 0.6073 0.2160
O ×2 at 0.8877 0.5536 0.2265
O ×2 at 0.2748 0.7465 0.2671
O ×2 at 0.6695 0.3446 0.2735
O ×2 at 0.3062 0.3864 0.2866
O ×2 at 0.6417 0.1657 0.5434
O ×2 at 0.2663 0.8196 0.8286
Volume 238.9 Å³ per formula unit, formation energy -3963 kJ/mol

---

C10H13N2
Space group P2_1/c (No. 14), 200 atoms in the conventional cell
Cell: a = 11.050 Å, b = 13.124 Å, c = 12.504 Å, β = 102.59 °
H ×4 at 0.9640 0.0598 0.8063
H ×4 at 0.5098 0.4097 0.4614
H ×4 at 0.8843 0.6033 0.3410
H ×4 at 0.6249 0.1574 0.9128
H ×4 at 0.8191 0.9525 0.4778
H ×4 at 0.4823 0.1258 0.8230
H ×4 at 0.3827 0.8351 0.3551
H ×4 at 0.0282 0.3515 0.4104
H ×4 at 0.3302 0.1647 0.5339
H ×4 at 0.1346 0.5150 0.1951
H ×4 at 0.5605 0.3321 0.9102
H ×4 at 0.2061 0.9430 0.1137
H ×4 at 0.9699 0.7572 0.9167
H ×4 at 0.3341 0.2470 0.9284
H ×4 at 0.0296 0.0788 0.4485
H ×4 at 0.8765 0.3202 0.9362
H ×4 at 0.4725 0.2553 0.7066
H ×4 at 0.6799 0.3984 0.8676
H ×4 at 0.3591 0.3784 0.9064
H ×4 at 0.0800 0.4793 0.4209
H ×4 at 0.3943 0.5471 0.0345
H ×4 at 0.7166 0.5427 0.7618
H ×4 at 0.5627 0.0836 0.1619
H ×4 at 0.2223 0.5386 0.3284
H ×4 at 0.1287 0.4940 0.8844
H ×4 at 0.7696 0.2525 0.2920
C ×4 at 0.6927 0.8240 0.5545
C ×4 at 0.7344 0.1672 0.5284
C ×4 at 0.5857 0.8219 0.8133
C ×4 at 0.0882 0.7411 0.3002
C ×4 at 0.2002 0.4811 0.2641
C ×4 at 0.2883 0.3132 0.6887
C ×4 at 0.7930 0.2674 0.2138
C ×4 at 0.2929 0.8133 0.3696
C ×4 at 0.4462 0.9013 0.1082
C ×4 at 0.8946 0.7132 0.1780
C ×4 at 0.1709 0.2017 0.7758
C ×4 at 0.4647 0.0870 0.1615
C ×4 at 0.1484 0.6942 0.9859
C ×4 at 0.2139 0.3996 0.6608
C ×4 at 0.3911 0.5000 0.6353
C ×4 at 0.0487 0.4169 0.3640
C ×4 at 0.1252 0.0679 0.4423
C ×4 at 0.0602 0.7614 0.4020
C ×4 at 0.3596 0.6184 0.0618
C ×4 at 0.2654 0.0091 0.1347
N ×4 at 0.8253 0.8385 0.5927
N ×4 at 0.7511 0.7840 0.2863
N ×4 at 0.9900 0.3106 0.7863
N ×4 at 0.1463 0.1064 0.8070
Volume 221.2 Å³ per formula unit, formation energy -83 kJ/mol

---

Na2ReCl6O6
Space group P-1 (No. 2), 15 atoms in the conventional cell
Cell: a = 6.225 Å, b = 7.720 Å, c = 8.345 Å, α = 114.85 °, β = 108.67 °, γ = 96.25 °
Na ×2 at 0.6194 0.6150 0.2318
Re ×1 at 0.5000 0.0000 0.0000
Cl ×2 at 0.4439 0.9388 0.2382
Cl ×2 at 0.2051 0.7033 0.7608
Cl ×2 at 0.8008 0.8297 0.9981
O ×2 at 0.5280 0.5774 0.5006
O ×2 at 0.7151 0.6248 0.9972
O ×2 at 0.0255 0.0779 0.5009
Volume 330.6 Å³ per formula unit, formation energy -917 kJ/mol